Crystal structures of LiSrLa3MnO8 (calculated, machine-learned potential, ±2 kcal/mol)

1) Amm2, 180.0 Å³ per formula unit, energy above the lowest 1.9 kcal/mol
   Sr: 9 O at 2.54–2.72 Å
   Li: 6 O at 1.94–2.42 Å
   La: 9 O at 2.29–2.74 Å
   Mn: 6 O at 1.85–2.03 Å
   O: 0 to 1 Mn at 1.85–2.03 Å, 0 to 1 Li at 1.94–2.42 Å, 3 to 5 La at 2.29–2.74 Å, 0 to 2 Sr at 2.54–2.72 Å

2) Cmcm, 180.5 Å³ per formula unit, energy above the lowest 0.0 kcal/mol
   Sr: 9 O at 2.56–2.90 Å
   Li: 6 O at 1.94–2.29 Å
   La: 9 O at 2.30–2.73 Å
   Mn: 6 O at 1.85–2.02 Å
   O: 0 to 1 Mn at 1.85–2.02 Å, 1 to 2 Sr at 2.56–2.90 Å, 3 to 4 La at 2.30–2.73 Å, 0 to 1 Li at 1.94–2.29 Å